# Relaxed crystal structure (computed, ±5 kJ/mol per atom)

Fe6BP
Space group C2 (No. 5), 32 atoms in the conventional cell
Cell: a = 12.339 Å, b = 4.318 Å, c = 8.573 Å, β = 132.53 °
Fe ×4 at 0.7910 0.2578 0.6002
Fe ×4 at 0.3304 0.2501 0.0501
Fe ×4 at 0.4734 0.5011 0.6158
Fe ×4 at 0.6342 0.9863 0.6526
Fe ×4 at 0.9020 0.7594 0.8134
Fe ×4 at 0.4207 0.7449 0.0325
B ×4 at 0.4685 0.0100 0.6737
P ×4 at 0.7097 0.4904 0.7459
Volume 84.1 Å³ per formula unit, formation energy -166 kJ/mol

---

### Fe9BP2
Space group P1 (No. 1), 48 atoms in the conventional cell
Cell: a = 4.348 Å, b = 6.700 Å, c = 18.846 Å, α = 89.75 °, β = 83.72 °, γ = 71.30 °
Fe ×1 at 0.9314 0.6041 0.0085
Fe ×1 at 0.2816 0.6005 0.3415
Fe ×1 at 0.6048 0.6082 0.6768
Fe ×1 at 0.9138 0.3897 0.3154
Fe ×1 at 0.2324 0.3999 0.6528
Fe ×1 at 0.5364 0.4046 0.9943
Fe ×1 at 0.1603 0.0451 0.1277
Fe ×1 at 0.4974 0.0461 0.4625
Fe ×1 at 0.8206 0.0543 0.7994
Fe ×1 at 0.6800 0.9341 0.2033
Fe ×1 at 0.0003 0.9486 0.5380
Fe ×1 at 0.3238 0.9613 0.8726
Fe ×1 at 0.5806 0.6007 0.2226
Fe ×1 at 0.9051 0.6131 0.5583
Fe ×1 at 0.2308 0.6259 0.8928
Fe ×1 at 0.7488 0.3832 0.1088
Fe ×1 at 0.0809 0.3931 0.4435
Fe ×1 at 0.4051 0.4005 0.7803
Fe ×1 at 0.1229 0.6498 0.1289
Fe ×1 at 0.4462 0.6707 0.4681
Fe ×1 at 0.7706 0.6782 0.8024
Fe ×1 at 0.2512 0.3311 0.1997
Fe ×1 at 0.5719 0.3464 0.5399
Fe ×1 at 0.8892 0.3601 0.8787
Fe ×1 at 0.3244 0.8172 0.0048
Fe ×1 at 0.6793 0.8022 0.3356
Fe ×1 at 0.0006 0.8135 0.6714
Fe ×1 at 0.4901 0.1746 0.3235
Fe ×1 at 0.8146 0.1851 0.6595
Fe ×1 at 0.1416 0.1905 0.9972
Fe ×1 at 0.7002 0.0346 0.0646
Fe ×1 at 0.0673 0.0195 0.3928
Fe ×1 at 0.3920 0.0279 0.7285
Fe ×1 at 0.1469 0.9508 0.2668
Fe ×1 at 0.4692 0.9619 0.6025
Fe ×1 at 0.7919 0.9734 0.9386
B ×1 at 0.0390 0.6526 0.2466
B ×1 at 0.3598 0.6666 0.5830
B ×1 at 0.6827 0.6817 0.9164
B ×1 at 0.2761 0.3279 0.0857
P ×1 at 0.6254 0.3341 0.4157
P ×1 at 0.9496 0.3397 0.7536
P ×1 at 0.5809 0.7435 0.1098
P ×1 at 0.9185 0.7486 0.4431
P ×1 at 0.2422 0.7570 0.7778
P ×1 at 0.7823 0.2378 0.2196
P ×1 at 0.1097 0.2488 0.5543
P ×1 at 0.4296 0.2612 0.8920
Volume 129.2 Å³ per formula unit, formation energy -284 kJ/mol